## Crystal structure (calculated, from a machine-learned potential, ±0.05 eV/atom)

### BaNi2Al9
Space group P6/mmm (No. 191), 12 atoms in the conventional cell
Cell: a = 7.909 Å, c = 3.948 Å
Ba ×1 at 0.0000 0.0000 0.0000; neighbours 18 Al at 3.52–3.95 Å, 2 Ba at 3.95 Å
Al ×3 at 0.5000 0.0000 0.0000; neighbours 2 Ni at 2.28 Å, 8 Al at 2.84 Å, 2 Ba at 3.95 Å
Al ×6 at 0.2130 0.4260 0.5000; neighbours 2 Ni at 2.57 Å, 8 Al at 2.84–2.92 Å, 2 Ba at 3.52 Å
Ni ×2 at 0.6667 0.3333 0.0000; neighbours 9 Al at 2.28–2.57 Å
Volume 213.9 Å³ per formula unit, formation energy -0.395 eV/atom